Crystal structures (calculated, ±5 kJ/mol per atom)

YZnGe
Space group P6_3/mmc (No. 194), 12 atoms in the conventional cell
Cell: a = 4.188 Å, c = 15.656 Å
Y ×2 at 0.0000 0.0000 0.7500; neighbours 6 Zn at 2.92 Å, 6 Ge at 3.21 Å, 8 Y at 3.91–4.19 Å
Y ×2 at 0.0000 0.0000 0.5000; neighbours 6 Ge at 3.01 Å, 6 Zn at 3.33 Å, 8 Y at 3.91–4.19 Å
Zn ×4 at 0.6667 0.3333 0.8541; neighbours 3 Ge at 2.47 Å, 6 Y at 2.92–3.33 Å
Ge ×4 at 0.6667 0.3333 0.1147; neighbours 3 Zn at 2.47 Å, 6 Y at 3.01–3.21 Å
Volume 59.4 Å³ per formula unit, formation energy -220 kJ/mol

YbGe3
Space group P6_3/mmc (No. 194), 8 atoms in the conventional cell
Cell: a = 6.073 Å, c = 4.956 Å
Yb ×2 at 0.6667 0.3333 0.2500; neighbours 12 Ge at 3.04–3.16 Å, 6 Yb at 4.29 Å
Ge ×6 at 0.2948 0.1474 0.7500; neighbours 2 Ge at 2.69 Å, 4 Yb at 3.04–3.16 Å
Volume 79.2 Å³ per formula unit, formation energy -115 kJ/mol


Crystal structures (±0.05 eV per atom)

### Yb2Ge
Space group Pnma (No. 62), 12 atoms in the conventional cell
Cell: a = 7.435 Å, b = 4.801 Å, c = 9.016 Å
Yb ×4; neighbours 4 Ge at 2.97–3.04 Å, 8 Yb at 3.51–3.67 Å
Yb ×4; neighbours 5 Ge at 3.11–3.51 Å, 10 Yb at 3.51–4.09 Å
Ge ×4; neighbours 9 Yb at 2.97–3.51 Å
Volume 80.5 Å³ per formula unit, formation energy -1.91 eV per formula unit

---

### YbZnGe
Space group C2/m (No. 12), 12 atoms in the conventional cell
Cell: a = 10.341 Å, b = 4.300 Å, c = 7.087 Å, β = 130.52 °
Yb ×4; neighbours 6 Ge at 2.99–3.45 Å, 6 Zn at 3.04–3.27 Å, 6 Yb at 3.51–4.30 Å
Zn ×4; neighbours 3 Ge at 2.57–2.77 Å, 1 Zn at 2.66 Å, 6 Yb at 3.04–3.27 Å
Ge ×4; neighbours 3 Zn at 2.57–2.77 Å, 1 Ge at 2.69 Å, 6 Yb at 2.99–3.45 Å
Volume 59.9 Å³ per formula unit, formation energy -1.58 eV per formula unit

---

### Zn3Ge
Space group I4/mmm (No. 139), 8 atoms in the conventional cell
Cell: a = 3.970 Å, c = 8.044 Å
Zn ×4; neighbours 8 Zn at 2.81–2.83 Å, 4 Ge at 2.83 Å
Zn ×2; neighbours 4 Ge at 2.81 Å, 8 Zn at 2.83 Å
Ge ×2; neighbours 12 Zn at 2.81–2.83 Å
Volume 63.4 Å³ per formula unit, formation energy 0.51 eV per formula unit